# Relaxed crystal structure (calculated, machine-learned potential, ±0.03 eV per atom)

SrCaNiBiO6
Space group F-43m (No. 216), 40 atoms in the conventional cell
Cell: a = 7.901 Å
Sr ×4 at 0.2500 0.7500 0.7500
Ca ×4 at 0.2500 0.2500 0.7500
Ni ×4 at 0.0000 0.0000 0.5000
Bi ×4 at 0.5000 0.5000 0.0000
O ×24 at 0.2597 0.0000 0.0000
Volume 123.3 Å³ per formula unit, formation energy -18.35 eV per formula unit